Relaxed crystal structures (computed, from a machine-learned potential, ±1.2 kcal/mol per atom)

### CsRbMg6
Space group Cm (No. 8), 16 atoms in the conventional cell
Cell: a = 20.674 Å, b = 5.009 Å, c = 5.881 Å, β = 90.31 °
Cs ×2 at 0.8074 0.0000 0.6842
Rb ×2 at 0.6879 0.5000 0.1858
Mg ×2 at 0.5027 0.5000 0.4397
Mg ×2 at 0.5003 0.5000 0.9399
Mg ×2 at 0.5522 0.0000 0.1880
Mg ×2 at 0.5977 0.0000 0.6890
Mg ×2 at 0.4046 0.0000 0.1866
Mg ×2 at 0.4512 0.0000 0.6869
Volume 304.4 Å³ per formula unit, formation energy 28 kcal/mol

### U3O8
Space group P-31m (No. 162), 11 atoms in the conventional cell
Cell: a = 6.418 Å, c = 4.116 Å
U ×1 at 0.0000 0.0000 0.0000
U ×2 at 0.6667 0.3333 0.0000
O ×6 at 0.6792 0.6792 0.1601
O ×2 at 0.3333 0.6667 0.5000
Volume 146.9 Å³ per formula unit, formation energy -805 kcal/mol

* * *

CeAl2Ga2
Space group I4/mmm (No. 139), 10 atoms in the conventional cell
Cell: a = 4.193 Å, c = 11.138 Å
Ce ×2 at 0.0000 0.0000 0.0000; neighbours 8 Ga at 3.22 Å, 8 Al at 3.49 Å, 4 Ce at 4.19 Å
Al ×4 at 0.5000 0.0000 0.7500; neighbours 4 Ga at 2.60 Å, 4 Al at 2.96 Å, 4 Ce at 3.49 Å
Ga ×4 at 0.0000 0.0000 0.6118; neighbours 1 Ga at 2.49 Å, 4 Al at 2.60 Å, 4 Ce at 3.22 Å
Volume 97.9 Å³ per formula unit, formation energy -60 kcal/mol
Same arrangement of atoms: EuMn2Ge2, ZrNi2P2, GdMn2Ge2, DyFe2Ge2

Nd2NiGe3
Space group P-6m2 (No. 187), 6 atoms in the conventional cell
Cell: a = 4.215 Å, c = 8.065 Å
Nd ×2 at 0.6667 0.3333 0.7362; neighbours 9 Ge at 3.09–3.23 Å, 3 Ni at 3.09 Å, 8 Nd at 3.81–4.25 Å
Ni ×1 at 0.0000 0.0000 0.5000; neighbours 3 Ge at 2.43 Å, 6 Nd at 3.09 Å
Ge ×1 at 0.0000 0.0000 0.0000; neighbours 3 Ge at 2.43 Å, 6 Nd at 3.23 Å
Ge ×1 at 0.3333 0.6667 0.5000; neighbours 3 Ni at 2.43 Å, 6 Nd at 3.09 Å
Ge ×1 at 0.3333 0.6667 0.0000; neighbours 3 Ge at 2.43 Å, 6 Nd at 3.23 Å
Volume 124.1 Å³ per formula unit, formation energy -103 kcal/mol
Same arrangement of atoms: Th2NiSi3, Ce2CuGe3

DyRhO3
Space group R3 (No. 146), 15 atoms in the conventional cell
Cell: a = 5.256 Å, c = 7.637 Å
Dy ×3 at 0.3333 0.6667 0.7473; neighbours 9 O at 2.31–3.16 Å
Rh ×3 at 0.3333 0.6667 0.1555; neighbours 6 O at 2.02 Å
O ×9 at 0.6819 0.7590 0.3101; neighbours 2 Rh at 2.02 Å, 3 Dy at 2.31–3.16 Å
Volume 60.9 Å³ per formula unit, formation energy -246 kcal/mol
Same arrangement of atoms: TlCuO3, YOsO3, HoRhO3, GdRhO3

KCo
Space group Imma (No. 74), 8 atoms in the conventional cell
Cell: a = 3.662 Å, b = 5.646 Å, c = 11.133 Å
K ×4 at 0.5000 0.2500 0.6016; neighbours 8 Co at 3.52–3.76 Å, 6 K at 3.62–3.78 Å
Co ×4 at 0.0000 0.7500 0.6934; neighbours 2 Co at 2.22 Å, 8 K at 3.52–3.76 Å
Volume 57.5 Å³ per formula unit, formation energy 38 kcal/mol